Reactions of solids, 0 K (computed)

3 ZrF4 + TlF3 -> TlZr3F15   9 ± 13 kJ/mol
Re2O7 + MnO -> MnRe2O8   -148 ± 18 kJ/mol
3 RbF + LuF3 -> Rb3LuF6   -23 ± 7 kJ/mol
Ge3N4 + Zn3N2 -> 3 ZnGeN2   -283 ± 40 kJ/mol
ThO2 + 2 TeO2 -> ThTe2O6   -30 ± 30 kJ/mol
NaCl + 2 KCl -> K2NaCl3   9 ± 4 kJ/mol